Relaxed crystal structures (calculated, ±5 kJ/mol per atom)

Pr2Fe2Se2O3
Space group I4/mmm (No. 139), 18 atoms in the conventional cell
Cell: a = 4.013 Å, c = 18.319 Å
Pr ×4 at 0.5000 0.5000 0.8148; neighbours 4 O at 2.33 Å, 5 Se at 3.25–3.95 Å
Fe ×4 at 0.5000 0.0000 0.5000; neighbours 2 O at 2.01 Å, 4 Se at 2.71 Å
Se ×4 at 0.0000 0.0000 0.9010; neighbours 4 Fe at 2.71 Å, 5 Pr at 3.25–3.95 Å
O ×4 at 0.0000 0.5000 0.7500; neighbours 4 Pr at 2.33 Å
O ×2 at 0.5000 0.5000 0.0000; neighbours 4 Fe at 2.01 Å
Volume 147.5 Å³ per formula unit, formation energy -1995 kJ/mol

Ti4B2N3
Space group R3m (No. 160), 27 atoms in the conventional cell
Cell: a = 3.036 Å, c = 34.925 Å
Ti ×3 at 0.0000 0.0000 0.5068; neighbours 6 N at 2.10–2.11 Å
Ti ×3 at 0.3333 0.6667 0.4386; neighbours 6 N at 2.13 Å
Ti ×3 at 0.6667 0.3333 0.3687; neighbours 3 N at 2.14 Å, 3 B at 2.21 Å
Ti ×3 at 0.0000 0.0000 0.2940; neighbours 6 B at 2.16–2.44 Å, 6 Ti at 3.04 Å
B ×3 at 0.3333 0.6667 0.3300; neighbours 6 Ti at 2.16–2.21 Å
B ×3 at 0.6667 0.3333 0.2452; neighbours 1 N at 1.35 Å, 3 Ti at 2.44 Å
N ×3 at 0.6667 0.3333 0.2065; neighbours 1 B at 1.35 Å, 3 Ti at 2.10 Å
N ×3 at 0.6667 0.3333 0.4730; neighbours 6 Ti at 2.11 Å
N ×3 at 0.0000 0.0000 0.4040; neighbours 6 Ti at 2.13 Å
Volume 92.9 Å³ per formula unit, formation energy -937 kJ/mol

---

Relaxed crystal structures (±0.05 eV per atom)

### MoTc2Si
Space group R3m (No. 160), 12 atoms in the conventional cell
Cell: a = 4.109 Å, c = 12.787 Å
Si ×3 at 0.3333 0.6667 0.5979; neighbours 7 Tc at 2.48–2.95 Å, 3 Mo at 2.61 Å
Tc ×3 at 0.6667 0.3333 0.6554; neighbours 4 Mo at 2.43–3.00 Å, 3 Si at 2.48 Å, 3 Tc at 2.58 Å
Tc ×3 at 0.3333 0.6667 0.4012; neighbours 4 Si at 2.51–2.95 Å, 3 Tc at 2.58 Å, 4 Mo at 2.76–2.85 Å
Mo ×3 at 0.0000 0.0000 0.5120; neighbours 8 Tc at 2.43–3.00 Å, 3 Si at 2.61 Å
Volume 62.3 Å³ per formula unit, formation energy 0.49 eV per formula unit

### K2CuScCl6
Space group Fm-3m (No. 225), 40 atoms in the conventional cell
Cell: a = 9.931 Å
K ×8 at 0.2500 0.7500 0.2500; neighbours 12 Cl at 3.51 Å
Sc ×4 at 0.0000 0.0000 0.0000; neighbours 6 Cl at 2.46 Å
Cu ×4 at 0.5000 0.0000 0.0000; neighbours 6 Cl at 2.51 Å
Cl ×24 at 0.2478 0.0000 0.0000; neighbours 1 Sc at 2.46 Å, 1 Cu at 2.51 Å, 4 K at 3.51 Å
Volume 244.9 Å³ per formula unit, formation energy -20.41 eV per formula unit
Same arrangement of atoms: Cs2NaLaBr6, Sr2GaBiO6, Rb2LiBiI6, Ca2ZrNbO6

### Cu2Ti5S10
Space group P-1 (No. 2), 17 atoms in the conventional cell
Cell: a = 5.872 Å, b = 6.746 Å, c = 8.264 Å, α = 107.24 °, β = 110.59 °, γ = 90.29 °
Ti ×2 at 0.6034 0.2003 0.1982; neighbours 6 S at 2.41–2.44 Å
Ti ×2 at 0.2003 0.4002 0.4038; neighbours 6 S at 2.41–2.47 Å
Ti ×1 at 0.0000 0.0000 0.0000; neighbours 6 S at 2.44 Å
Cu ×2 at 0.8906 0.2876 0.7861; neighbours 6 S at 2.40–2.55 Å
S ×2 at 0.1842 0.4507 0.7003; neighbours 3 Ti at 2.41–2.45 Å, 1 Cu at 2.45 Å
S ×2 at 0.3850 0.8532 0.1007; neighbours 3 Ti at 2.41–2.44 Å, 1 Cu at 2.44 Å
S ×2 at 0.5781 0.2494 0.4944; neighbours 1 Cu at 2.40 Å, 3 Ti at 2.41–2.45 Å
S ×2 at 0.7796 0.6499 0.8993; neighbours 3 Ti at 2.44–2.47 Å, 2 Cu at 2.52–2.55 Å
S ×2 at 0.9816 0.0541 0.3016; neighbours 1 Cu at 2.41 Å, 3 Ti at 2.41–2.45 Å
Volume 290.5 Å³ per formula unit, formation energy -22.12 eV per formula unit

### TaSb3O8
Space group Pc (No. 7), 24 atoms in the conventional cell
Cell: a = 4.851 Å, b = 5.464 Å, c = 12.698 Å, β = 112.13 °
Ta ×2 at 0.8575 0.3760 0.3588; neighbours 6 O at 1.90–2.07 Å
Sb ×2 at 0.3488 0.1234 0.8549; neighbours 6 O at 1.93–2.04 Å
Sb ×2 at 0.5671 0.7187 0.1068; neighbours 4 O at 2.02–2.31 Å
Sb ×2 at 0.1501 0.7757 0.6063; neighbours 4 O at 2.01–2.28 Å
O ×2 at 0.3474 0.0686 0.0095; neighbours 3 Sb at 1.99–2.31 Å
O ×2 at 0.1714 0.4305 0.5087; neighbours 1 Ta at 1.96 Å, 2 Sb at 2.02–2.28 Å
O ×2 at 0.3623 0.1026 0.6963; neighbours 3 Sb at 2.02–2.16 Å
O ×2 at 0.5327 0.3985 0.1972; neighbours 2 Sb at 2.02–2.13 Å, 1 Ta at 2.07 Å
O ×2 at 0.1000 0.8312 0.8004; neighbours 1 Sb at 1.96 Å, 1 Ta at 1.97 Å
O ×2 at 0.0014 0.6679 0.2966; neighbours 1 Sb at 1.94 Å, 1 Ta at 2.02 Å
O ×2 at 0.6923 0.9010 0.9033; neighbours 1 Ta at 1.90 Å, 1 Sb at 1.96 Å
O ×2 at 0.6150 0.6021 0.4074; neighbours 1 Sb at 1.93 Å, 1 Ta at 1.96 Å
Volume 155.9 Å³ per formula unit, formation energy -24.18 eV per formula unit